# Crystal structures of LiBa2Y2Fe4O10 (calculated, ±3 kcal/mol)

A) Pmm2, 235.9 Å³ per formula unit, energy above the lowest 16.3 kcal/mol; a = 3.803 Å, b = 8.414 Å, c = 7.371 Å
   Ba: 12 O at 2.58–3.44 Å
   Li: 3 O at 1.88–1.95 Å
   Y: 8 O at 2.36–2.52 Å
   Fe: 5 O at 1.91–2.21 Å
   O: 2 Fe at 1.91–2.21 Å, 0 to 2 Y at 2.36–2.52 Å, 2 to 4 Ba at 2.58–3.44 Å, 0 to 2 Li at 1.88–1.95 Å

B) Pm, 257.3 Å³ per formula unit, energy above the lowest 0.1 kcal/mol; a = 7.751 Å, b = 3.662 Å, c = 9.065 Å, β = 90.5 °
   Ba: 8 to 9 O at 2.70–3.50 Å
   Li: 4 O at 1.89–2.11 Å
   Y: 7 O at 2.20–3.08 Å
   Fe: 4 to 5 O at 1.84–2.41 Å
   O: 1 to 2 Fe at 1.84–2.41 Å, 0 to 2 Y at 2.20–3.08 Å, 0 to 4 Ba at 2.70–3.50 Å, 0 to 2 Li at 1.89–2.11 Å

C) P1, 251.0 Å³ per formula unit, energy above the lowest 0.0 kcal/mol; a = 3.759 Å, b = 8.048 Å, c = 8.368 Å, α = 97.4 °, β = 91.4 °, γ = 90.0 °
   Ba: 10 to 11 O at 2.71–3.64 Å
   Li: 3 O at 1.75–1.90 Å
   Y: 7 to 8 O at 2.21–3.05 Å
   Fe: 4 to 5 O at 1.86–2.39 Å
   O: 1 to 2 Fe at 1.86–2.39 Å, 0 to 2 Y at 2.21–3.05 Å, 0 to 4 Ba at 2.71–3.64 Å, 0 to 1 Li at 1.75–1.90 Å

D) Pm, 261.7 Å³ per formula unit, energy above the lowest 11.9 kcal/mol; a = 7.914 Å, b = 3.805 Å, c = 8.691 Å, β = 91.2 °
   Ba: 8 to 9 O at 2.66–3.50 Å
   Li: 3 O at 1.78–1.87 Å
   Y: 7 to 8 O at 2.23–3.01 Å
   Fe: 4 to 5 O at 1.88–2.14 Å
   O: 1 to 2 Fe at 1.88–2.14 Å, 0 to 2 Y at 2.23–3.01 Å, 0 to 4 Ba at 2.66–3.50 Å, 0 to 1 Li at 1.78–1.87 Å

E) P1, 245.8 Å³ per formula unit, energy above the lowest 7.5 kcal/mol; a = 3.870 Å, b = 7.970 Å, c = 8.024 Å, α = 84.7 °, β = 85.7 °, γ = 89.6 °
   Ba: 10 to 12 O at 2.58–3.57 Å
   Li: 3 O at 1.79–1.87 Å
   Y: 8 O at 2.34–2.63 Å
   Fe: 4 to 5 O at 1.89–2.17 Å
   O: 1 to 2 Fe at 1.89–2.17 Å, 0 to 2 Y at 2.34–2.63 Å, 1 to 4 Ba at 2.58–3.57 Å, 0 to 1 Li at 1.79–1.87 Å


# Crystal structures of LiBa3Ti3O8 (±10 kJ/mol)

1) P1, 215.8 Å³ per formula unit, relative energy 57.6 kJ/mol; a = 5.778 Å, b = 5.842 Å, c = 7.492 Å, α = 100.3 °, β = 90.2 °, γ = 119.3 °
   Ba: 9 to 11 O at 2.67–3.40 Å
   Li: 3 O at 1.87–1.89 Å
   Ti: 3 to 6 O at 1.79–2.24 Å
   O: 1 to 2 Ti at 1.79–2.24 Å, 3 to 4 Ba at 2.67–3.40 Å, 0 to 1 Li at 1.87–1.89 Å
2) Cm, 204.2 Å³ per formula unit, relative energy 0.0 kJ/mol; a = 10.296 Å, b = 5.575 Å, c = 7.141 Å, β = 94.8 °
   Ba: 10 to 11 O at 2.67–3.27 Å
   Li: 4 O at 1.93 Å
   Ti: 5 to 6 O at 1.92–2.17 Å
   O: 2 Ti at 1.92–2.17 Å, 4 Ba at 2.67–3.27 Å, 0 to 1 Li at 1.93 Å
3) P1, 217.1 Å³ per formula unit, relative energy 58.4 kJ/mol; a = 5.764 Å, b = 5.831 Å, c = 7.634 Å, α = 100.5 °, β = 92.5 °, γ = 119.4 °
   Ba: 9 to 10 O at 2.65–3.63 Å
   Li: 4 O at 1.86–2.46 Å
   Ti: 4 to 5 O at 1.79–2.24 Å
   O: 1 to 2 Ti at 1.79–2.24 Å, 0 to 1 Li at 1.86–2.46 Å, 3 to 4 Ba at 2.65–3.63 Å